# Crystal structures of K2FeH3P2O8F2 (calculated, machine-learned potential, ±3 kcal/mol)

1) P1, 268.1 Å³ per formula unit, energy above the lowest 293.2 kcal/mol; a = 7.851 Å, b = 8.276 Å, c = 8.780 Å, α = 108.5 °, β = 96.7 °, γ = 91.3 °
   K: 4 to 8 O at 2.54–3.53 Å, 1 to 2 F at 2.55–2.96 Å
   Fe: 1 to 2 F at 1.87–1.91 Å, 3 O at 1.83–2.28 Å, 0 to 1 H at 1.70 Å
   P: 2 to 4 O at 1.47–1.73 Å, 0 to 1 F at 1.61 Å, 0 to 1 H at 1.39 Å
   H: 0 to 1 O at 0.97–0.99 Å, 0 to 1 Fe at 1.70 Å, 0 to 1 P at 1.39 Å
   O: 0 to 1 O at 1.45–1.54 Å, 0 to 1 Fe at 1.83–2.28 Å, 0 to 3 K at 2.54–3.53 Å, 0 to 1 H at 0.97–0.99 Å, 0 to 2 P at 1.47–1.73 Å
   F: 0 to 1 Fe at 1.87–1.91 Å, 1 to 2 K at 2.55–2.96 Å, 0 to 1 P at 1.61 Å
2) P2_1, 212.0 Å³ per formula unit, energy above the lowest 0.0 kcal/mol; a = 4.763 Å, b = 8.291 Å, c = 10.751 Å, β = 92.5 °
   K: 7 O at 2.68–3.50 Å, 2 F at 2.70–2.72 Å
   Fe: 2 F at 1.93–1.94 Å, 4 O at 1.98–2.03 Å
   P: 4 O at 1.50–1.59 Å
   H: 1 O at 0.99–1.05 Å
   O: 1 P at 1.50–1.59 Å, 0 to 1 Fe at 1.98–2.03 Å, 1 to 3 K at 2.68–3.50 Å, 0 to 1 H at 0.99–1.05 Å
   F: 1 Fe at 1.93–1.94 Å, 2 K at 2.70–2.72 Å
3) P1, 253.1 Å³ per formula unit, energy above the lowest 299.8 kcal/mol; a = 7.557 Å, b = 7.876 Å, c = 9.163 Å, α = 105.2 °, β = 103.3 °, γ = 94.7 °
   K: 5 to 8 O at 2.54–3.54 Å, 1 to 2 F at 2.63–2.89 Å, 0 to 1 H at 2.77 Å
   Fe: 1 to 2 F at 1.84–1.95 Å, 3 to 4 O at 1.89–2.27 Å, 0 to 1 H at 1.74 Å
   P: 2 to 4 O at 1.45–1.82 Å, 0 to 1 F at 1.64 Å, 0 to 1 H at 1.38 Å
   H: 0 to 1 O at 0.96–1.02 Å, 0 to 1 Fe at 1.74 Å, 0 to 1 K at 2.77 Å, 0 to 1 P at 1.38 Å
   O: 0 to 1 O at 1.45–1.51 Å, 0 to 2 Fe at 1.89–2.27 Å, 0 to 3 K at 2.54–3.54 Å, 0 to 1 H at 0.96–1.02 Å, 0 to 2 P at 1.45–1.82 Å
   F: 0 to 1 Fe at 1.84–1.95 Å, 1 to 3 K at 2.63–2.89 Å, 0 to 1 P at 1.64 Å